Solid-state reactions, energies at 0 K (calculated)

2 K2O + ZrI4 → 4 KI + ZrO2   -291 ± 4 kcal/mol
6 CsBr + Sc2Te3 → 3 Cs2Te + 2 ScBr3   145 ± 12 kcal/mol
3 CdBr2 + Sc2Te3 → 3 CdTe + 2 ScBr3   -30 ± 10 kcal/mol
CaI2 + BaF2 → CaF2 + BaI2   -22 ± 1 kcal/mol

* * *

3 BeI2 + La2S3 ⟶ 3 BeS + 2 LaI3   -288 ± 30 kJ/mol
2 AlN + Y2O3 ⟶ Al2O3 + 2 YN   124 ± 30 kJ/mol
2 K3N + 3 CdTe ⟶ 3 K2Te + Cd3N2   -865 ± 50 kJ/mol
3 K2O + Sr3N2 ⟶ 2 K3N + 3 SrO   -71 ± 50 kJ/mol
Na2S + BaTe ⟶ Na2Te + BaS   -18 ± 14 kJ/mol
2 AlI3 + Nd2Se3 ⟶ Al2Se3 + 2 NdI3   -27 ± 40 kJ/mol
3 AgF + AlI3 ⟶ 3 AgI + AlF3   -787 ± 7 kJ/mol
3 K2S + Ga2O3 ⟶ 3 K2O + Ga2S3   719 ± 30 kJ/mol
3 SrS + 2 LuF3 ⟶ 3 SrF2 + Lu2S3   -18 ± 30 kJ/mol
2 Na2O + ZrSe2 ⟶ 2 Na2Se + ZrO2   -566 ± 30 kJ/mol

* * *

6 NaCl + Sc2O3 = 3 Na2O + 2 ScCl3   300 ± 7 kcal/mol
2 LaI3 + Nd2Se3 = La2Se3 + 2 NdI3   27 ± 9 kcal/mol
ScBr3 + LuN = ScN + LuBr3   -20 ± 5 kcal/mol
CaBr2 + BaSe = CaSe + BaBr2   -14 ± 3 kcal/mol
2 LiBr + ZnCl2 = 2 LiCl + ZnBr2   -7 ± 1.2 kcal/mol
2 Al2Te3 + 3 HfBr4 = 4 AlBr3 + 3 HfTe2   -42 ± 17 kcal/mol
3 Ag2O + Al2Te3 = 3 Ag2Te + Al2O3   -336 ± 10 kcal/mol
K2S + ZnTe = K2Te + ZnS   -16 ± 3 kcal/mol
4 LuN + 3 ZrSe2 = 2 Lu2Se3 + Zr3N4   -75 ± 13 kcal/mol
Rb2Te + ZnSe = Rb2Se + ZnTe   9 ± 3 kcal/mol

* * *

6 AgF + Sc2O3 ⟶ 3 Ag2O + 2 ScF3   -2.72 ± 0.3 eV
2 Cs2O + HfSe2 ⟶ 2 Cs2Se + HfO2   -7.74 ± 0.3 eV
2 Ag2Se + ZrTe2 ⟶ 2 Ag2Te + ZrSe2   -1.31 ± 0.3 eV
4 LiCl + HfTe2 ⟶ 2 Li2Te + HfCl4   2.36 ± 0.3 eV
3 CaCl2 + Sr3N2 ⟶ Ca3N2 + 3 SrCl2   -2.39 ± 0.5 eV
Y2O3 + 2 LuF3 ⟶ 2 YF3 + Lu2O3   -0.99 ± 0.2 eV

* * *

2 LiCl + SrF2 → 2 LiF + SrCl2
Formation energies (kcal/mol): LiCl -98; SrF2 -294; LiF -148; SrCl2 -200.
ΔE = 2×(-148) + 1×(-200) − 2×(-98) − 1×(-294) = -6 ± 1.2 kcal/mol

Ag2S + CdCl2 → 2 AgCl + CdS
Formation energies (kcal/mol): Ag2S -7; CdCl2 -94; AgCl -30; CdS -37.
ΔE = 2×(-30) + 1×(-37) − 1×(-7) − 1×(-94) = 4 ± 3 kcal/mol

* * *

3 BeS + Y2O3 -> 3 BeO + Y2S3
Formation energies (kJ/mol): BeS −257.7; Y2O3 −1923.9; BeO −610.8; Y2S3 −1175.5.
ΔE = 3×(−610.8) + 1×(−1175.5) − 3×(−257.7) − 1×(−1923.9) ≈ −311 ± 20 kJ/mol

2 K3N + 3 ZnSe -> 3 K2Se + Zn3N2
Formation energies (kJ/mol): K3N 186.0; ZnSe −178.1; K2Se −370.7; Zn3N2 −23.1.
ΔE = 3×(−370.7) + 1×(−23.1) − 2×(186.0) − 3×(−178.1) ≈ −973 ± 50 kJ/mol

2 AlBr3 + La2S3 -> Al2S3 + 2 LaBr3
Formation energies (kJ/mol): AlBr3 −497.3; La2S3 −1201.4; Al2S3 −638.2; LaBr3 −885.0.
ΔE = 1×(−638.2) + 2×(−885.0) − 2×(−497.3) − 1×(−1201.4) ≈ −212 ± 30 kJ/mol